## Relaxed crystal structures (computed, from a machine-learned potential, ±0.05 eV/atom)

### PrH4Cl3O11
Space group P2_12_12_1 (No. 19), 76 atoms in the conventional cell
Cell: a = 5.735 Å, b = 12.285 Å, c = 13.045 Å
Pr ×4 at 0.2473 0.4984 0.7608; neighbours 9 O at 2.45–2.55 Å, 6 Cl at 3.63–3.76 Å
H ×4 at 0.4362 0.6273 0.9470; neighbours 1 O at 0.97 Å
H ×4 at 0.2136 0.6916 0.9196; neighbours 1 O at 0.97 Å
H ×4 at 0.3154 0.5708 0.5315; neighbours 1 O at 0.97 Å
H ×4 at 0.0701 0.6158 0.5584; neighbours 1 O at 0.97 Å
Cl ×4 at 0.7473 0.4236 0.5974; neighbours 3 O at 1.47–1.49 Å, 2 Pr at 3.69 Å
Cl ×4 at 0.7381 0.6264 0.3953; neighbours 3 O at 1.46–1.51 Å, 2 Pr at 3.63–3.76 Å
Cl ×4 at 0.7268 0.6968 0.7650; neighbours 3 O at 1.47 Å, 2 Pr at 3.68–3.72 Å
O ×4 at 0.8036 0.3380 0.5225; neighbours 1 Cl at 1.47 Å
O ×4 at 0.9056 0.4049 0.6868; neighbours 1 Cl at 1.49 Å, 1 Pr at 2.47 Å
O ×4 at 0.5093 0.3989 0.6361; neighbours 1 Cl at 1.49 Å, 1 Pr at 2.53 Å
O ×4 at 0.7903 0.6744 0.4947; neighbours 1 Cl at 1.46 Å
O ×4 at 0.5787 0.4578 0.8746; neighbours 1 Cl at 1.50 Å, 1 Pr at 2.46 Å
O ×4 at 0.9810 0.4406 0.9081; neighbours 1 Cl at 1.51 Å, 1 Pr at 2.55 Å
O ×4 at 0.5672 0.6228 0.7091; neighbours 1 Cl at 1.48 Å, 1 Pr at 2.48 Å
O ×4 at 0.9623 0.6481 0.7572; neighbours 1 Cl at 1.48 Å, 1 Pr at 2.46 Å
O ×4 at 0.7347 0.7968 0.7029; neighbours 1 Cl at 1.47 Å, 1 Pr at 2.52 Å
O ×4 at 0.2974 0.6252 0.9044; neighbours 2 H at 0.97 Å, 1 Pr at 2.45 Å
O ×4 at 0.1927 0.5678 0.5825; neighbours 2 H at 0.97 Å, 1 Pr at 2.50 Å
Volume 229.8 Å³ per formula unit, formation energy -0.872 eV/atom

---

### RbZnH2Se2ClO6
Space group P2/c (No. 13), 26 atoms in the conventional cell
Cell: a = 6.403 Å, b = 6.022 Å, c = 10.696 Å, β = 103.35 °
Rb ×2 at 0.5000 0.8333 0.2500; neighbours 8 O at 2.91–3.55 Å, 2 Cl at 3.48 Å
Zn ×2 at 0.0000 0.4407 0.2500; neighbours 4 O at 2.03–2.11 Å, 1 Cl at 2.30 Å
H ×4 at 0.5673 0.3389 0.0895; neighbours 1 O at 0.99 Å
Se ×4 at 0.2046 0.3072 0.0120; neighbours 3 O at 1.67–1.75 Å
Cl ×2 at 0.0000 0.0588 0.2500; neighbours 1 Zn at 2.30 Å, 2 Rb at 3.48 Å
O ×4 at 0.4656 0.2116 0.0760; neighbours 1 H at 0.99 Å, 1 Se at 1.75 Å, 2 Rb at 2.92–3.55 Å
O ×4 at 0.1853 0.5098 0.1157; neighbours 1 Se at 1.67 Å, 1 Zn at 2.11 Å, 1 Rb at 2.93 Å
O ×4 at 0.7455 0.5514 0.1148; neighbours 1 Se at 1.69 Å, 1 Zn at 2.03 Å, 1 Rb at 2.91 Å
Volume 200.6 Å³ per formula unit, formation energy -1.327 eV/atom

---

### H6Te6SCl26O4
Space group Cm (No. 8), 86 atoms in the conventional cell
Cell: a = 13.130 Å, b = 10.989 Å, c = 17.159 Å, β = 103.05 °
Te ×4 at 0.2309 0.6938 0.5372; neighbours 3 Cl at 2.31 Å
Te ×4 at 0.2332 0.6932 0.0378; neighbours 3 Cl at 2.31 Å
Te ×2 at 0.4249 0.5000 0.7301; neighbours 3 Cl at 2.31 Å
Te ×2 at 0.4247 0.5000 0.2316; neighbours 3 Cl at 2.31 Å
H ×4 at 0.1481 0.5720 0.7158; neighbours 1 O at 1.01 Å
H ×2 at 0.0734 0.5000 0.6460; neighbours 1 O at 1.00 Å
H ×4 at 0.1441 0.5719 0.2086; neighbours 1 O at 1.01 Å
H ×2 at 0.0733 0.5000 0.1364; neighbours 1 O at 1.01 Å
S ×2 at 0.9383 0.5000 0.3422; neighbours 2 O at 1.43 Å
Cl ×4 at 0.0479 0.8469 0.7351; neighbours 1 Te at 2.32 Å
Cl ×4 at 0.8636 0.6639 0.5507; neighbours 1 Te at 2.31 Å
Cl ×4 at 0.1000 0.8362 0.5317; neighbours 1 Te at 2.31 Å
Cl ×4 at 0.8661 0.6629 0.0555; neighbours 1 Te at 2.32 Å
Cl ×4 at 0.0479 0.8469 0.2376; neighbours 1 Te at 2.32 Å
Cl ×4 at 0.2157 0.6876 0.9001; neighbours 1 Te at 2.32 Å
Cl ×4 at 0.1018 0.8351 0.0326; neighbours 1 Te at 2.31 Å
Cl ×4 at 0.2631 0.6858 0.7113
Cl ×2 at 0.0753 0.5000 0.5297
Cl ×4 at 0.2084 0.6811 0.3995; neighbours 1 Te at 2.32 Å
Cl ×4 at 0.2605 0.6845 0.2101
Cl ×2 at 0.0782 0.5000 0.0225
Cl ×2 at 0.4363 0.5000 0.8666; neighbours 1 Te at 2.31 Å
Cl ×2 at 0.3881 0.5000 0.5548
Cl ×2 at 0.4331 0.5000 0.3674; neighbours 1 Te at 2.31 Å
Cl ×2 at 0.3909 0.5000 0.0559
O ×4 at 0.8871 0.6123 0.3520; neighbours 1 S at 1.43 Å
O ×2 at 0.0994 0.5000 0.7057; neighbours 3 H at 1.00 Å
O ×2 at 0.0952 0.5000 0.1966; neighbours 3 H at 1.01 Å
Volume 1205.9 Å³ per formula unit, formation energy -0.751 eV/atom